# Crystal structures of Li3AsO4 (computed, from a machine-learned potential, ±7 meV/atom)

1) Pmn2_1, 82.0 Å³ per formula unit, energy above the lowest 0 meV/atom; a = 6.225 Å, b = 5.348 Å, c = 4.925 Å
   Li (0.000, 0.666, 0.005): 4 O at 1.97 Å
   Li (0.748, 0.169, 0.005): 4 O at 1.92–1.96 Å
   As (0.000, 0.329, 0.497): 4 O at 1.68 Å
   O (0.500, 0.675, 0.655): 1 As at 1.68 Å, 3 Li at 1.92–1.97 Å
   O (0.722, 0.820, 0.109): 1 As at 1.69 Å, 3 Li at 1.95–1.99 Å
   O (0.500, 0.372, 0.107): 1 As at 1.68 Å, 3 Li at 1.95–1.97 Å
2) Pnma, 84.0 Å³ per formula unit, energy above the lowest 5 meV/atom; a = 10.698 Å, b = 6.237 Å, c = 5.033 Å
   Li (0.334, 0.004, 0.190): 4 O at 1.93–1.99 Å
   Li (0.079, 0.250, 0.306): 4 O at 1.94–2.01 Å
   As (0.087, 0.750, 0.186): 4 O at 1.68 Å
   O (0.439, 0.750, 0.202): 1 As at 1.68 Å, 3 Li at 1.94–2.01 Å
   O (0.162, 0.530, 0.295): 1 As at 1.68 Å, 3 Li at 1.93–1.99 Å
   O (0.413, 0.250, 0.351): 1 As at 1.69 Å, 3 Li at 1.93 Å

---

# Isostructural MgEAs2O7, E = Fe, Co, Ni and Cu, P2_1/c (No. 14) (±3 kJ/mol per atom)

- MgFeAs2O7: a 7.212 Å, b 8.546 Å, c 9.500 Å, β 115.0 °, formation energy −1988 kJ/mol
- MgCoAs2O7: a 7.175 Å, b 8.497 Å, c 9.512 Å, β 114.8 °, formation energy −1945 kJ/mol
- MgNiAs2O7: a 7.138 Å, b 8.461 Å, c 9.484 Å, β 114.4 °, formation energy −1929 kJ/mol
- MgCuAs2O7: a 7.083 Å, b 8.403 Å, c 9.513 Å, β 113.4 °, formation energy −1846 kJ/mol

---

# Crystal structures of MgAs (±1.3 kJ/mol)

A) R32, 42.2 Å³ per formula unit, relative energy 0.0 kJ/mol; a = 6.874 Å, c = 9.282 Å
   Mg (0.700, 0.034, 0.167): 6 As at 2.68–2.87 Å, 2 Mg at 3.12 Å
   As (0.333, 0.667, 0.667): 6 Mg at 2.68 Å
   As (0.333, 0.667, 0.033): 1 As at 2.47 Å, 6 Mg at 2.81–2.87 Å

B) P-6m2, 42.0 Å³ per formula unit, relative energy 3.4 kJ/mol; a = 4.056 Å, c = 2.946 Å
   Mg (0.667, 0.333, 0.500): 6 As at 2.77 Å, 2 Mg at 2.95 Å
   As (0.333, 0.667, 0.000): 6 Mg at 2.77 Å

---

# Crystal structures of Mg17As6O32 (±8 kcal/mol)

A) P2/m, 569.3 Å³ per formula unit, relative energy 7.7 kcal/mol; a = 9.781 Å, b = 6.018 Å, c = 10.348 Å, β = 110.8 °
   Mg: 6 O at 1.97–2.25 Å
   As: 4 to 6 O at 1.66–1.85 Å
   O: 0 to 1 As at 1.66–1.85 Å, 2 to 6 Mg at 1.97–2.25 Å

B) P2_1/c, 569.7 Å³ per formula unit, relative energy 0.0 kcal/mol; a = 9.777 Å, b = 11.969 Å, c = 10.413 Å, β = 110.8 °
   Mg: 6 O at 1.98–2.20 Å
   As: 4 to 6 O at 1.67–1.87 Å
   O: 0 to 1 As at 1.67–1.87 Å, 2 to 6 Mg at 1.98–2.20 Å